Relaxed crystal structure (computed, ±0.7 kcal/mol per atom)

Li6CoFe9O20
Space group Pm (No. 6), 36 atoms in the conventional cell
Cell: a = 5.862 Å, b = 2.889 Å, c = 20.688 Å, β = 97.92 °
Li ×1 at 0.6012 0.0000 0.1947
Li ×1 at 0.3987 0.5000 0.3047
Li ×1 at 0.0011 0.5000 0.5001
Li ×1 at 0.6004 0.5000 0.6971
Li ×1 at 0.3980 0.0000 0.8075
Li ×1 at 0.9984 0.0000 0.9983
Fe ×1 at 0.3000 0.5000 0.0990
Fe ×1 at 0.0759 0.0000 0.1945
Fe ×1 at 0.9256 0.5000 0.3050
Fe ×1 at 0.7009 0.0000 0.4003
Fe ×1 at 0.5002 0.5000 0.5002
Fe ×1 at 0.2996 0.0000 0.6001
Fe ×1 at 0.0720 0.5000 0.6957
Fe ×1 at 0.9179 0.0000 0.8060
Fe ×1 at 0.5065 0.0000 0.9984
Co ×1 at 0.7010 0.5000 0.9004
O ×1 at 0.2695 0.5000 0.0094
O ×1 at 0.5095 0.0000 0.0987
O ×1 at 0.0876 0.0000 0.0989
O ×1 at 0.8563 0.5000 0.2061
O ×1 at 0.3262 0.5000 0.1907
O ×1 at 0.6734 0.0000 0.3095
O ×1 at 0.1442 0.0000 0.2942
O ×1 at 0.9131 0.5000 0.4010
O ×1 at 0.4906 0.5000 0.4017
O ×1 at 0.7327 0.0000 0.4912
O ×1 at 0.2688 0.0000 0.5086
O ×1 at 0.5101 0.5000 0.5984
O ×1 at 0.0880 0.5000 0.5988
O ×1 at 0.8550 0.0000 0.7046
O ×1 at 0.3262 0.0000 0.6898
O ×1 at 0.6734 0.5000 0.8076
O ×1 at 0.1412 0.5000 0.7933
O ×1 at 0.9113 0.0000 0.9006
O ×1 at 0.4917 0.0000 0.9022
O ×1 at 0.7334 0.5000 0.9927
Volume 347.0 Å³ per formula unit, formation energy -1396 kcal/mol